## Relaxed crystal structure (calculated, from a machine-learned potential, ±0.03 eV/atom)

ZnBi6P2O15
Space group C2 (No. 5), 96 atoms in the conventional cell
Cell: a = 15.104 Å, b = 5.415 Å, c = 16.941 Å, β = 104.59 °
Zn ×4 at 0.6887 0.6990 0.2674; neighbours 4 O at 1.89–2.07 Å
Bi ×4 at 0.2084 0.6816 0.8912; neighbours 7 O at 2.17–2.89 Å
Bi ×4 at 0.5719 0.6979 0.4243; neighbours 7 O at 2.22–2.82 Å
Bi ×4 at 0.4754 0.6959 0.0940; neighbours 5 O at 2.10–2.59 Å
Bi ×4 at 0.5303 0.2483 0.2438; neighbours 7 O at 2.19–2.81 Å
Bi ×4 at 0.8554 0.2217 0.2570; neighbours 7 O at 2.16–2.86 Å
Bi ×4 at 0.9040 0.6963 0.4112; neighbours 5 O at 2.20–2.59 Å
P ×4 at 0.7179 0.1872 0.3982; neighbours 4 O at 1.52–1.56 Å
P ×4 at 0.3622 0.1290 0.9224; neighbours 4 O at 1.52–1.56 Å
O ×4 at 0.4675 0.9273 0.3404; neighbours 4 Bi at 2.21–2.72 Å
O ×4 at 0.4329 0.6163 0.7916; neighbours 1 Zn at 1.91 Å, 2 Bi at 2.12–2.19 Å
O ×4 at 0.7152 0.0421 0.1522; neighbours 1 P at 1.56 Å, 2 Bi at 2.47–2.59 Å
O ×4 at 0.3553 0.9642 0.9947; neighbours 1 P at 1.54 Å, 3 Bi at 2.59–2.89 Å
O ×2 at 0.5000 0.4558 0.5000; neighbours 4 Bi at 2.29 Å
O ×4 at 0.4804 0.4308 0.3398; neighbours 4 Bi at 2.19–2.58 Å
O ×4 at 0.3257 0.4060 0.6582; neighbours 1 P at 1.56 Å, 1 Zn at 2.07 Å, 2 Bi at 2.53–2.82 Å
O ×4 at 0.5985 0.9011 0.8390; neighbours 4 Bi at 2.10–2.81 Å
O ×4 at 0.3525 0.4013 0.9410; neighbours 1 P at 1.52 Å, 1 Bi at 2.61 Å
O ×4 at 0.4078 0.4146 0.1622; neighbours 4 Bi at 2.17–2.57 Å
O ×4 at 0.2052 0.6004 0.7642; neighbours 1 Zn at 1.89 Å, 2 Bi at 2.18–2.24 Å
O ×4 at 0.4545 0.0834 0.9000; neighbours 1 P at 1.55 Å, 2 Bi at 2.34–2.66 Å
O ×4 at 0.3221 0.1855 0.5281; neighbours 1 P at 1.52 Å, 1 Bi at 2.59 Å
O ×2 at 0.5000 0.9651 0.5000; neighbours 4 Bi at 2.20–2.37 Å
O ×4 at 0.8226 0.2071 0.4161; neighbours 1 P at 1.54 Å, 2 Bi at 2.77–2.86 Å
O ×4 at 0.3144 0.9490 0.6522; neighbours 1 P at 1.56 Å, 1 Zn at 1.93 Å, 1 Bi at 2.76 Å
Volume 335.2 Å³ per formula unit, formation energy -1.723 eV/atom